# Relaxed crystal structure (computed, from a machine-learned potential, ±0.7 kcal/mol per atom)

### Ho4Si2S3O7
Space group I4_1/amd (No. 141), 128 atoms in the conventional cell, origin choice 2
Cell: a = 11.596 Å, c = 13.540 Å
Ho ×16 at 0.1717 0.9217 0.6250; neighbours 6 O at 2.35–2.51 Å, 3 S at 2.82–2.85 Å
Ho ×16 at 0.2639 0.2500 0.5915; neighbours 4 O at 2.26–3.16 Å, 5 S at 2.75–3.32 Å
Si ×16 at 0.3748 0.2500 0.3464; neighbours 4 O at 1.62–1.64 Å
S ×16 at 0.3530 0.0000 0.5000; neighbours 6 Ho at 2.75–3.32 Å
S ×4 at 0.0000 0.2500 0.8750; neighbours 4 Ho at 2.78 Å
S ×4 at 0.0000 0.7500 0.6250; neighbours 4 Ho at 2.82 Å
O ×16 at 0.2669 0.2500 0.4242; neighbours 1 Si at 1.64 Å, 3 Ho at 2.26–2.37 Å
O ×8 at 0.5000 0.2500 0.3993; neighbours 2 Si at 1.62 Å, 2 Ho at 3.16 Å
O ×32 at 0.1412 0.1270 0.2085; neighbours 1 Si at 1.62 Å, 3 Ho at 2.35–2.51 Å
Volume 227.6 Å³ per formula unit, formation energy −1196 kcal/mol